## Mixtures of solids and their lowest-energy products at 0 K (computed, machine-learned potential)

6 SnF4 + 6 GeF2 -> Ge3F8 + 3 GeF4 + 2 Sn3F8   -4.04 ± 0.3 eV
3 CeF4 + Er -> 3 CeF3 + ErF3   -11.64 ± 0.3 eV
PtO2 + GeO2: no products of lower energy found
3 EuCl3 + Gd -> 3 EuCl2 + GdCl3   -7.33 ± 0.3 eV
Sr3N2 + 2 Eu -> 3 Sr + 2 EuN   -1.95 ± 0.6 eV
Tl2O3 + 2 Er -> 2 Tl + Er2O3   -15.45 ± 0.14 eV
MnO + TiO2 -> MnTiO3   -0.40 ± 0.08 eV
Fe2O3 + MnO -> MnFe2O4   -0.25 ± 0.12 eV
V2O5 + Au: no products of lower energy found
MoCl4 + TbCl3: no products of lower energy found


CuBr2 + InBr3: no products of lower energy found
Gd2Se3 + Cr2Se3: no products of lower energy found


K2O + Ag: no products of lower energy found
6 HF + 2 Pr ⟶ 3 H2 + 2 PrF3   -1505 ± 70 kJ/mol
3 TaCl5 + 5 Gd ⟶ 3 Ta + 5 GdCl3   -2460 ± 40 kJ/mol


PaCl5 + ScCl3: no products of lower energy found

Rb2O + Tl2O = 2 RbTlO
Formation energies (kJ/mol): Rb2O -324.0; Tl2O -162.5; RbTlO -307.4.
ΔE = 2×(-307.4) − 1×(-324.0) − 1×(-162.5) ≈ -128 ± 10 kJ/mol

GaN + 2 Ca3N2 = Ca6GaN5
Formation energies (kJ/mol): GaN -131.9; Ca3N2 -406.8; Ca6GaN5 -1012.2.
ΔE = 1×(-1012.2) − 1×(-131.9) − 2×(-406.8) ≈ -67 ± 40 kJ/mol

Tb2S3 + Rb = TbS + RbTbS2
Formation energies (kJ/mol): Tb2S3 -1156; Rb 0; TbS -444; RbTbS2 -826.
ΔE = 1×(-444) + 1×(-826) − 1×(-1156) − 1×(0) = -114 ± 20 kJ/mol